## Relaxed crystal structures (calculated, ±0.07 eV per atom)

### Rb2Hf3OF12
Space group R-3m (No. 166), 108 atoms in the conventional cell
Cell: a = 7.660 Å, c = 29.588 Å
Rb ×3 at 0.3333 0.6667 0.6667; neighbours 18 F at 2.69–3.63 Å
Rb ×3 at 0.0000 0.0000 0.5000; neighbours 12 F at 2.77–3.18 Å
Rb ×6 at 0.6667 0.3333 0.4710; neighbours 9 F at 2.80–3.53 Å
Hf ×18 at 0.1823 0.8177 0.3935; neighbours 7 F at 1.98–2.18 Å, 1 O at 2.05 Å
O ×6 at 0.6667 0.3333 0.6212; neighbours 3 Hf at 2.05 Å
F ×18 at 0.1116 0.2232 0.5949; neighbours 2 Hf at 2.14 Å, 3 Rb at 3.18–3.63 Å
F ×18 at 0.0061 0.5031 0.5925; neighbours 2 Hf at 2.18 Å, 2 Rb at 2.87–3.09 Å
F ×18 at 0.6849 0.6667 0.6667; neighbours 2 Hf at 2.12 Å, 1 Rb at 2.69 Å
F ×18 at 0.1889 0.3778 0.4603; neighbours 1 Hf at 1.98 Å, 2 Rb at 2.77–2.80 Å
Volume 250.6 Å³ per formula unit, formation energy -69.94 eV per formula unit
Same arrangement of atoms: Rb2Zr3OF12

---

### Na2Zn2Zr2SiS5O24
Space group P1 (No. 1), 108 atoms in the conventional cell
Cell: a = 8.687 Å, b = 8.716 Å, c = 22.379 Å, α = 90.01 °, β = 90.01 °, γ = 119.89 °
Na: neighbours 6 to 7 O at 2.22–3.05 Å
Zr: neighbours 6 O at 1.89–2.24 Å
Zn: neighbours 5 to 6 O at 1.87–2.33 Å
Si: neighbours 4 O at 1.57–1.67 Å
S: neighbours 4 O at 1.43–1.52 Å
O: neighbours 0 to 1 Si at 1.57–1.67 Å, 0 to 1 Zn at 1.87–2.33 Å, 0 to 1 Na at 2.22–3.05 Å, 0 to 1 S at 1.43–1.52 Å, 0 to 1 Zr at 1.89–2.24 Å
Volume 489.7 Å³ per formula unit, formation energy -78.50 eV per formula unit

---

### Sc6OsTe2
Space group P-62m (No. 189), 9 atoms in the conventional cell
Cell: a = 7.672 Å, c = 3.858 Å
Sc ×3 at 0.2403 0.0000 0.5000; neighbours 2 Os at 2.67 Å, 2 Te at 2.98 Å, 10 Sc at 3.19–3.86 Å
Sc ×3 at 0.6148 0.0000 0.0000; neighbours 1 Os at 2.96 Å, 4 Te at 3.07 Å, 12 Sc at 3.23–4.13 Å
Te ×2 at 0.3333 0.6667 0.5000; neighbours 9 Sc at 2.98–3.07 Å
Os ×1 at 0.0000 0.0000 0.0000; neighbours 9 Sc at 2.67–2.96 Å
Volume 196.7 Å³ per formula unit, formation energy -6.70 eV per formula unit
Same arrangement of atoms: Ho6FeSb2, Ho6CoBi2, Tm6FeBi2, Dy6FeBi2

---

### GaTeO3
Space group P1 (No. 1), 5 atoms in the conventional cell
Cell: a = 3.598 Å, b = 3.914 Å, c = 4.745 Å, α = 95.94 °, β = 93.55 °, γ = 91.63 °
Ga ×1 at 0.5162 0.5001 0.5585; neighbours 5 O at 1.84–2.05 Å
Te ×1 at 0.8601 0.9861 0.1241; neighbours 3 O at 1.96–2.23 Å
O ×1 at 0.5523 0.5710 0.9494; neighbours 1 Ga at 1.84 Å, 1 Te at 2.01 Å
O ×1 at 0.0128 0.4613 0.4150; neighbours 2 Ga at 1.89–1.96 Å, 1 Te at 2.23 Å
O ×1 at 0.5585 0.9815 0.4531; neighbours 1 Te at 1.96 Å, 2 Ga at 2.00–2.05 Å
Volume 66.3 Å³ per formula unit, formation energy -6.43 eV per formula unit

---

### YbPaRu2
Space group Fm-3m (No. 225), 16 atoms in the conventional cell
Cell: a = 6.738 Å
Yb ×4 at 0.0000 0.0000 0.5000; neighbours 8 Ru at 2.92 Å, 6 Pa at 3.37 Å
Pa ×4 at 0.5000 0.0000 0.5000; neighbours 8 Ru at 2.92 Å, 6 Yb at 3.37 Å, 12 Pa at 4.76 Å
Ru ×8 at 0.2500 0.7500 0.2500; neighbours 4 Pa at 2.92 Å, 4 Yb at 2.92 Å, 6 Ru at 3.37 Å
Volume 76.5 Å³ per formula unit, formation energy -1.33 eV per formula unit
Same arrangement of atoms: PmCu2Ga, YbHfRh2, TmScRu2, LiLuRh2

---

### Na8W7Te4O36
Space group Cc (No. 9), 220 atoms in the conventional cell
Cell: a = 33.488 Å, b = 7.288 Å, c = 13.100 Å, β = 112.49 °
Na ×4 at 0.8991 0.4764 0.0332; neighbours 8 O at 2.18–2.90 Å
Na ×4 at 0.9915 0.0171 0.3261; neighbours 6 O at 2.32–2.64 Å
Na ×4 at 0.9018 0.2511 0.2946; neighbours 7 O at 2.25–2.98 Å
Na ×4 at 0.7050 0.9531 0.7555; neighbours 7 O at 2.40–2.90 Å
Na ×4 at 0.6978 0.4843 0.7623; neighbours 7 O at 2.23–2.81 Å
Na ×4 at 0.5950 0.5268 0.2984; neighbours 7 O at 2.36–3.04 Å
Na ×4 at 0.7100 0.7552 0.0140; neighbours 7 O at 2.42–2.83 Å
Na ×4 at 0.8054 0.5017 0.6755; neighbours 8 O at 2.21–3.02 Å
Te ×4 at 0.9838 0.5105 0.3131; neighbours 3 O at 1.81–1.91 Å
Te ×4 at 0.6178 0.9923 0.8268; neighbours 3 O at 1.85–1.88 Å
Te ×4 at 0.7970 0.0030 0.6758; neighbours 3 O at 1.87 Å
Te ×4 at 0.9019 0.0021 0.0574; neighbours 5 O at 1.79–1.94 Å
W ×4 at 0.7017 0.7097 0.5168; neighbours 6 O at 1.74–2.19 Å
W ×4 at 0.6178 0.2426 0.5822; neighbours 6 O at 1.76–2.11 Å
W ×4 at 0.8015 0.7199 0.9370; neighbours 6 O at 1.76–2.16 Å
W ×4 at 0.7971 0.2313 0.9363; neighbours 6 O at 1.74–2.13 Å
W ×4 at 0.9928 0.7418 0.0651; neighbours 6 O at 1.75–2.05 Å
W ×4 at 0.6043 0.7371 0.5786; neighbours 6 O at 1.72–2.19 Å
W ×4 at 0.5010 0.7284 0.0599; neighbours 6 O at 1.75–2.08 Å
O ×4 at 0.8772 0.4056 0.8237; neighbours 1 O at 1.20 Å, 3 Na at 2.54–2.71 Å
O ×4 at 0.7889 0.3154 0.8052; neighbours 1 W at 1.74 Å, 1 Na at 2.40 Å
O ×4 at 0.8589 0.8256 0.0396; neighbours 1 Te at 1.88 Å, 1 W at 2.03 Å, 1 Na at 2.90 Å
O ×4 at 0.6144 0.8079 0.2365; neighbours 1 Te at 1.85 Å, 1 W at 2.10 Å, 1 Na at 2.38 Å
O ×4 at 0.9976 0.8104 0.1971; neighbours 1 W at 1.75 Å, 1 Na at 2.33 Å
O ×4 at 0.6110 0.4970 0.6333; neighbours 2 W at 1.87–2.01 Å, 2 Na at 2.42–2.75 Å
O ×4 at 0.5541 0.7934 0.6043; neighbours 2 W at 1.88–1.93 Å
O ×4 at 0.9292 0.4766 0.2130; neighbours 1 Te at 1.81 Å, 2 Na at 2.18–2.33 Å
O ×4 at 0.7430 0.2645 0.9383; neighbours 2 W at 1.84–2.02 Å, 1 Na at 2.74 Å
O ×4 at 0.6105 0.9938 0.5511; neighbours 2 W at 1.85–1.93 Å
O ×4 at 0.6741 0.9598 0.4290; neighbours 1 Te at 1.88 Å, 1 W at 2.16 Å, 2 Na at 2.44–2.90 Å
O ×4 at 0.6750 0.2407 0.6453; neighbours 1 W at 1.77 Å, 3 Na at 2.28–2.53 Å
O ×4 at 0.6689 0.5715 0.4088; neighbours 1 W at 1.74 Å, 3 Na at 2.36–2.83 Å
O ×4 at 0.9290 0.8117 0.0031; neighbours 1 Te at 1.94 Å, 1 W at 2.04 Å, 2 Na at 2.57–2.73 Å
O ×4 at 0.5511 0.2211 0.5465; neighbours 2 W at 1.79–2.11 Å
O ×4 at 0.7873 0.7971 0.0791; neighbours 1 Te at 1.88 Å, 1 W at 2.16 Å, 2 Na at 2.42–2.47 Å
O ×4 at 0.7348 0.5440 0.6057; neighbours 1 W at 1.75 Å, 3 Na at 2.21–2.81 Å
O ×4 at 0.5188 0.6960 0.2027; neighbours 1 W at 1.75 Å, 2 Na at 2.51–2.67 Å
O ×4 at 0.6371 0.8158 0.7525; neighbours 1 Te at 1.87 Å, 1 W at 2.19 Å, 2 Na at 2.47–3.04 Å
O ×4 at 0.8825 0.7420 0.2897; neighbours 1 O at 1.20 Å, 1 Na at 3.02 Å
O ×4 at 0.8603 0.1797 0.9787; neighbours 1 Te at 1.89 Å, 1 W at 2.01 Å, 1 Na at 2.48 Å
O ×4 at 0.9800 0.3072 0.4011; neighbours 1 Te at 1.91 Å, 1 W at 2.05 Å, 2 Na at 2.42–2.49 Å
O ×4 at 0.7876 0.9907 0.9001; neighbours 2 W at 1.81–2.04 Å, 1 Na at 2.70 Å
O ×4 at 0.6655 0.7325 0.5962; neighbours 2 W at 1.88–1.97 Å, 2 Na at 2.56–2.72 Å
O ×4 at 0.8177 0.4880 0.0022; neighbours 2 W at 1.88–2.07 Å, 2 Na at 2.46–2.60 Å
O ×4 at 0.7451 0.6874 0.8699; neighbours 1 W at 1.77 Å, 3 Na at 2.23–2.62 Å
O ×4 at 0.8204 0.7005 0.8292; neighbours 1 W at 1.76 Å, 2 Na at 2.37–2.95 Å
O ×4 at 0.9719 0.7003 0.3939; neighbours 1 Te at 1.87 Å, 1 W at 2.08 Å, 1 Na at 2.64 Å
O ×4 at 0.7391 0.9300 0.6246; neighbours 1 Te at 1.87 Å, 1 W at 2.19 Å, 2 Na at 2.40–2.69 Å
O ×4 at 0.5031 0.4833 0.0176; neighbours 2 W at 1.88–1.94 Å, 1 Na at 2.39 Å
O ×4 at 0.6088 0.3133 0.4471; neighbours 1 W at 1.76 Å, 1 Na at 2.40 Å
O ×4 at 0.9849 0.4956 0.0781; neighbours 2 W at 1.83–2.06 Å, 1 Na at 2.71 Å
O ×4 at 0.8178 0.8204 0.6093; neighbours 1 Te at 1.87 Å, 1 W at 2.13 Å, 2 Na at 2.57–2.98 Å
O ×4 at 0.9389 0.1757 0.0325; neighbours 1 Te at 1.88 Å, 1 W at 2.01 Å, 1 Na at 2.57 Å
O ×4 at 0.5817 0.6833 0.4400; neighbours 1 W at 1.72 Å, 1 Na at 2.36 Å
O ×4 at 0.9199 0.0238 0.2046; neighbours 1 Te at 1.79 Å, 2 Na at 2.25–2.32 Å
Volume 738.5 Å³ per formula unit, formation energy -104.43 eV per formula unit

---

### TlCrS2
Space group R3m (No. 160), 12 atoms in the conventional cell
Cell: a = 3.552 Å, c = 21.987 Å
Tl ×3 at 0.6667 0.3333 0.1670; neighbours 6 S at 3.13–3.15 Å
Cr ×3 at 0.0000 0.0000 0.0003; neighbours 6 S at 2.42 Å
S ×3 at 0.3333 0.6667 0.0583; neighbours 3 Cr at 2.42 Å, 3 Tl at 3.15 Å
S ×3 at 0.3333 0.6667 0.2747; neighbours 3 Cr at 2.43 Å, 3 Tl at 3.13 Å
Volume 80.1 Å³ per formula unit, formation energy -2.89 eV per formula unit
Same arrangement of atoms: CsTiS2, KTiS2, RbCrSe2, RbTiS2

---

### ZnPrEuNbO6
Space group F-43m (No. 216), 40 atoms in the conventional cell
Cell: a = 7.924 Å
Pr ×4 at 0.0000 0.0000 0.0000; neighbours 12 O at 2.80 Å
Eu ×4 at 0.5000 0.5000 0.5000; neighbours 12 O at 2.80 Å
Nb ×4 at 0.2500 0.7500 0.7500; neighbours 6 O at 1.95 Å
Zn ×4 at 0.7500 0.2500 0.2500; neighbours 6 O at 2.01 Å
O ×24 at 0.7500 0.2500 0.9959; neighbours 1 Nb at 1.95 Å, 1 Zn at 2.01 Å, 2 Eu at 2.80 Å, 2 Pr at 2.80 Å
Volume 124.4 Å³ per formula unit, formation energy -29.56 eV per formula unit
Same arrangement of atoms: SmEuFeHfO6, BaSrNiWO6, NaBaBiZrO6, NaCaZrWO6